Crystal structures (computed, from a machine-learned potential, ±0.7 kcal/mol per atom)

BaSn2S3
Space group Pm (No. 6), 24 atoms in the conventional cell
Cell: a = 11.551 Å, b = 4.186 Å, c = 12.954 Å, β = 90.56 °
Ba ×1 at 0.4008 0.0000 0.8568; neighbours 7 S at 3.07–3.85 Å
Ba ×1 at 0.3909 0.0000 0.5253; neighbours 7 S at 3.06–3.94 Å
Ba ×1 at 0.3928 0.0000 0.1945; neighbours 7 S at 3.06–3.70 Å
Ba ×1 at 0.9019 0.0000 0.9742; neighbours 7 S at 3.10–3.50 Å
Sn ×1 at 0.8910 0.0000 0.6257; neighbours 6 S at 2.79–3.14 Å
Sn ×1 at 0.8897 0.0000 0.2969; neighbours 6 S at 2.78–3.27 Å
Sn ×1 at 0.6427 0.5000 0.7807; neighbours 3 S at 2.42–2.67 Å
Sn ×1 at 0.6388 0.5000 0.4566; neighbours 5 S at 2.47–3.29 Å
Sn ×1 at 0.6314 0.5000 0.1297; neighbours 5 S at 2.51–3.32 Å
Sn ×1 at 0.1219 0.5000 0.7132; neighbours 6 S at 2.54–3.40 Å
Sn ×1 at 0.1145 0.5000 0.3800; neighbours 4 S at 2.54–3.37 Å
Sn ×1 at 0.1330 0.5000 0.0408; neighbours 5 S at 2.46–3.32 Å
S ×1 at 0.1300 0.0000 0.8415; neighbours 4 Sn at 2.67–3.32 Å, 2 Ba at 3.13–3.16 Å
S ×1 at 0.1180 0.0000 0.5066; neighbours 5 Sn at 2.66–3.40 Å, 1 Ba at 3.16 Å
S ×1 at 0.1166 0.0000 0.1662; neighbours 3 Sn at 2.66–3.13 Å, 2 Ba at 3.21–3.50 Å
S ×1 at 0.6307 0.0000 0.0055; neighbours 2 Sn at 2.64 Å, 3 Ba at 3.16–3.70 Å
S ×1 at 0.6409 0.0000 0.6527; neighbours 5 Sn at 2.67–3.29 Å, 2 Ba at 3.31–3.85 Å
S ×1 at 0.6481 0.0000 0.3278; neighbours 5 Sn at 2.68–3.32 Å, 2 Ba at 3.40–3.94 Å
S ×1 at 0.8514 0.5000 0.8025; neighbours 4 Sn at 2.42–3.34 Å, 2 Ba at 3.10 Å
S ×1 at 0.8503 0.5000 0.4878; neighbours 6 Sn at 2.47–3.37 Å
S ×1 at 0.8467 0.5000 0.1602; neighbours 3 Sn at 2.51–2.78 Å, 2 Ba at 3.26 Å
S ×1 at 0.3448 0.5000 0.0257; neighbours 1 Sn at 2.46 Å, 4 Ba at 3.07–3.10 Å
S ×1 at 0.3403 0.5000 0.6912; neighbours 1 Sn at 2.54 Å, 4 Ba at 3.06 Å
S ×1 at 0.3328 0.5000 0.3580; neighbours 1 Sn at 2.54 Å, 4 Ba at 3.06–3.08 Å
Volume 156.6 Å³ per formula unit, formation energy -159 kcal/mol

Ba3SnS5
Space group I4/mcm (No. 140), 36 atoms in the conventional cell
Cell: a = 8.368 Å, c = 14.306 Å
Ba ×4 at 0.5000 0.5000 0.2500; neighbours 10 S at 3.49–3.58 Å
Ba ×8 at 0.6611 0.8389 0.5000; neighbours 8 S at 3.03–3.38 Å
Sn ×4 at 0.0000 0.5000 0.2500; neighbours 4 S at 2.35 Å
S ×4 at 0.0000 0.0000 0.0000; neighbours 6 Ba at 3.14–3.58 Å
S ×16 at 0.8454 0.6546 0.3528; neighbours 1 Sn at 2.35 Å, 5 Ba at 3.03–3.49 Å
Volume 250.4 Å³ per formula unit, formation energy -384 kcal/mol

BaZnSnS4
Space group Fdd2 (No. 43), 224 atoms in the conventional cell
Cell: a = 21.294 Å, b = 21.755 Å, c = 12.667 Å
Ba ×16 at 0.7494 0.5018 0.9981; neighbours 8 S at 3.21–3.25 Å
Ba ×8 at 0.0000 0.5000 0.7493; neighbours 8 S at 3.22 Å
Ba ×8 at 0.0000 0.5000 0.2472; neighbours 8 S at 3.21–3.24 Å
Zn ×16 at 0.9272 0.6253 0.0349; neighbours 4 S at 2.30–2.40 Å
Zn ×16 at 0.6389 0.6254 0.2503; neighbours 4 S at 2.30–2.40 Å
Sn ×16 at 0.0699 0.6251 0.4587; neighbours 4 S at 2.36–2.41 Å
Sn ×16 at 0.3629 0.6256 0.2483; neighbours 4 S at 2.36–2.41 Å
S ×16 at 0.8745 0.5426 0.1225; neighbours 1 Zn at 2.39 Å, 1 Sn at 2.40 Å, 2 Ba at 3.22–3.24 Å
S ×16 at 0.8753 0.7928 0.3749; neighbours 1 Zn at 2.40 Å, 1 Sn at 2.40 Å, 2 Ba at 3.23 Å
S ×16 at 0.9546 0.6260 0.8596; neighbours 1 Zn at 2.30 Å, 1 Sn at 2.41 Å, 2 Ba at 3.23 Å
S ×16 at 0.7179 0.6259 0.1269; neighbours 1 Zn at 2.30 Å, 1 Sn at 2.41 Å, 2 Ba at 3.22 Å
S ×16 at 0.5473 0.6259 0.1411; neighbours 1 Sn at 2.36 Å, 1 Zn at 2.39 Å, 2 Ba at 3.21 Å
S ×16 at 0.7781 0.6260 0.8682; neighbours 1 Sn at 2.36 Å, 1 Zn at 2.39 Å, 2 Ba at 3.21 Å
S ×16 at 0.1255 0.5427 0.8726; neighbours 1 Zn at 2.39 Å, 1 Sn at 2.40 Å, 2 Ba at 3.23–3.25 Å
S ×16 at 0.8743 0.7077 0.1242; neighbours 1 Sn at 2.39 Å, 1 Zn at 2.40 Å, 2 Ba at 3.21–3.23 Å
Volume 183.4 Å³ per formula unit, formation energy -207 kcal/mol

* * *

Crystal structures (±3 kJ/mol per atom)

### Ba3Ta2S8
Space group P2/m (No. 10), 39 atoms in the conventional cell
Cell: a = 11.896 Å, b = 6.811 Å, c = 12.541 Å, β = 108.85 °
Ba ×1 at 0.5000 0.0000 0.0000; neighbours 10 S at 3.21–3.66 Å
Ba ×2 at 0.9539 0.0000 0.3094; neighbours 11 S at 3.17–3.45 Å
Ba ×2 at 0.7220 0.5000 0.6543; neighbours 11 S at 3.16–3.82 Å
Ba ×2 at 0.5942 0.0000 0.3643; neighbours 10 S at 3.16–3.47 Å
Ba ×2 at 0.1824 0.5000 0.9650; neighbours 11 S at 3.16–3.56 Å
Ta ×1 at 0.0000 0.0000 0.0000; neighbours 6 S at 2.39–2.45 Å
Ta ×1 at 0.0000 0.5000 0.5000; neighbours 6 S at 2.39–2.45 Å
Ta ×2 at 0.7281 0.0000 0.8266; neighbours 6 S at 2.29–2.64 Å
Ta ×2 at 0.7322 0.5000 0.3230; neighbours 6 S at 2.28–2.65 Å
S ×4 at 0.6879 0.7537 0.1972; neighbours 1 Ta at 2.28 Å, 4 Ba at 3.16–3.45 Å
S ×4 at 0.6139 0.7417 0.8470; neighbours 1 Ta at 2.29 Å, 4 Ba at 3.21–3.49 Å
S ×4 at 0.8462 0.7474 0.4848; neighbours 2 Ta at 2.45–2.65 Å, 4 Ba at 3.36–3.40 Å
S ×4 at 0.9085 0.7570 0.8533; neighbours 2 Ta at 2.45–2.64 Å, 4 Ba at 3.26–3.56 Å
S ×2 at 0.9447 0.5000 0.2989; neighbours 2 Ta at 2.39–2.64 Å, 4 Ba at 3.16–3.82 Å
S ×2 at 0.6748 0.0000 0.6302; neighbours 1 Ta at 2.34 Å, 4 Ba at 3.16–3.45 Å
S ×2 at 0.5747 0.5000 0.3948; neighbours 1 Ta at 2.33 Å, 4 Ba at 3.16–3.44 Å
S ×2 at 0.8203 0.0000 0.0461; neighbours 2 Ta at 2.39–2.61 Å, 4 Ba at 3.17–3.66 Å
Volume 320.6 Å³ per formula unit, formation energy -2249 kJ/mol

### Ba11Ta6S26
Space group P1 (No. 1), 43 atoms in the conventional cell
Cell: a = 6.759 Å, b = 11.919 Å, c = 14.282 Å, α = 97.07 °, β = 102.73 °, γ = 90.39 °
Ba ×1 at 0.1072 0.0316 0.2099; neighbours 10 S at 2.98–3.70 Å
Ba ×1 at 0.2871 0.0950 0.5936; neighbours 11 S at 3.22–3.55 Å
Ba ×1 at 0.4069 0.1744 0.9974; neighbours 7 S at 3.09–3.52 Å
Ba ×1 at 0.5959 0.5347 0.2077; neighbours 10 S at 2.98–3.64 Å
Ba ×1 at 0.8072 0.6068 0.6085; neighbours 12 S at 3.21–3.68 Å
Ba ×1 at 0.9920 0.6189 0.9924; neighbours 8 S at 3.08–3.75 Å
Ba ×1 at 0.1713 0.3886 0.3834; neighbours 12 S at 3.22–3.90 Å
Ba ×1 at 0.3907 0.4743 0.7897; neighbours 10 S at 2.98–3.96 Å
Ba ×1 at 0.4853 0.8283 0.0009; neighbours 8 S at 3.11–3.36 Å
Ba ×1 at 0.6896 0.9027 0.3933; neighbours 12 S at 3.30–3.71 Å
Ba ×1 at 0.8933 0.9581 0.7922; neighbours 10 S at 2.98–3.87 Å
Ta ×1 at 0.6263 0.2047 0.2670; neighbours 6 S at 2.27–2.73 Å
Ta ×1 at 0.7455 0.2637 0.5052; neighbours 6 S at 2.33–2.55 Å
Ta ×1 at 0.8765 0.2769 0.7439; neighbours 6 S at 2.23–2.93 Å
Ta ×1 at 0.1224 0.7141 0.2658; neighbours 6 S at 2.26–2.77 Å
Ta ×1 at 0.2647 0.7403 0.4981; neighbours 6 S at 2.32–2.54 Å
Ta ×1 at 0.3574 0.7979 0.7320; neighbours 6 S at 2.28–2.71 Å
S ×1 at 0.8160 0.2922 0.1822; neighbours 1 Ta at 2.27 Å, 4 Ba at 3.28–3.70 Å
S ×1 at 0.3122 0.2709 0.1949; neighbours 1 Ta at 2.33 Å, 4 Ba at 3.11–3.64 Å
S ×1 at 0.6022 0.0276 0.1798; neighbours 1 Ta at 2.30 Å, 5 Ba at 3.22–3.49 Å
S ×1 at 0.6662 0.3980 0.3953; neighbours 2 Ta at 2.36–2.73 Å, 4 Ba at 3.25–3.63 Å
S ×1 at 0.9292 0.1501 0.3945; neighbours 2 Ta at 2.50–2.57 Å, 4 Ba at 3.30–3.44 Å
S ×1 at 0.4503 0.1446 0.4010; neighbours 2 Ta at 2.52–2.63 Å, 4 Ba at 3.30–3.48 Å
S ×1 at 0.0487 0.3549 0.5907; neighbours 2 Ta at 2.33–2.93 Å, 4 Ba at 3.31–3.50 Å
S ×1 at 0.8080 0.1087 0.6150; neighbours 2 Ta at 2.51–2.55 Å, 4 Ba at 3.23–3.69 Å
S ×1 at 0.5559 0.3356 0.6191; neighbours 2 Ta at 2.37–2.64 Å, 4 Ba at 3.19–3.90 Å
S ×1 at 0.9007 0.4720 0.7934; neighbours 1 Ta at 2.34 Å, 4 Ba at 3.08–3.44 Å
S ×1 at 0.2114 0.2289 0.7924; neighbours 1 Ta at 2.31 Å, 4 Ba at 3.09–3.87 Å
S ×1 at 0.7379 0.2174 0.8579; neighbours 1 Ta at 2.23 Å, 3 Ba at 3.36–3.96 Å
S ×1 at 0.3672 0.7832 0.1973; neighbours 1 Ta at 2.29 Å, 5 Ba at 3.19–3.75 Å
S ×1 at 0.8458 0.7793 0.1706; neighbours 1 Ta at 2.26 Å, 5 Ba at 3.15–3.71 Å
S ×1 at 0.1011 0.5272 0.1956; neighbours 1 Ta at 2.32 Å, 4 Ba at 3.16–3.46 Å
S ×1 at 0.1792 0.8915 0.3928; neighbours 2 Ta at 2.48–2.58 Å, 4 Ba at 3.22–3.46 Å
S ×1 at 0.4552 0.6502 0.3968; neighbours 2 Ta at 2.32–2.77 Å, 4 Ba at 3.21–3.61 Å
S ×1 at 0.9494 0.6497 0.3960; neighbours 2 Ta at 2.46–2.59 Å, 4 Ba at 3.32–3.50 Å
S ×1 at 0.5439 0.8555 0.5985; neighbours 2 Ta at 2.41–2.66 Å, 4 Ba at 3.31–3.47 Å
S ×1 at 0.0556 0.8459 0.6060; neighbours 2 Ta at 2.53–2.54 Å, 4 Ba at 3.24–3.61 Å
S ×1 at 0.3052 0.6036 0.6073; neighbours 2 Ta at 2.37–2.71 Å, 4 Ba at 3.14–3.78 Å
S ×1 at 0.4161 0.9771 0.8145; neighbours 1 Ta at 2.30 Å, 5 Ba at 3.30–3.55 Å
S ×1 at 0.6599 0.7214 0.8072; neighbours 1 Ta at 2.34 Å, 5 Ba at 3.27–3.43 Å
S ×1 at 0.1516 0.7226 0.8169; neighbours 1 Ta at 2.28 Å, 5 Ba at 3.18–3.48 Å
S ×1 at 0.4794 0.5648 0.9991; neighbours 5 Ba at 2.98–3.54 Å
S ×1 at 0.1034 0.9730 0.0005; neighbours 4 Ba at 2.98–3.16 Å
Volume 1113.1 Å³ per formula unit, formation energy -7587 kJ/mol